Relaxed crystal structure (computed, from a machine-learned potential, ±0.03 eV/atom)

### CsCuPS3
Space group P2_1/c (No. 14), 48 atoms in the conventional cell
Cell: a = 9.437 Å, b = 12.625 Å, c = 10.323 Å, β = 103.26 °
Cs ×4 at 0.8863 0.6828 0.8819
Cs ×4 at 0.3612 0.6508 0.3268
Cu ×4 at 0.4801 0.8983 0.4591
Cu ×4 at 0.9493 0.9521 0.0972
P ×4 at 0.2173 0.0379 0.3333
P ×4 at 0.7137 0.0422 0.8355
S ×4 at 0.0058 0.0773 0.2627
S ×4 at 0.7190 0.9304 0.9781
S ×4 at 0.1403 0.8394 0.1082
S ×4 at 0.2486 0.9291 0.4810
S ×4 at 0.4910 0.9048 0.2393
S ×4 at 0.3412 0.1702 0.3791
Volume 149.6 Å³ per formula unit, formation energy -0.812 eV/atom